## Crystal structures (computed, ±0.05 eV per atom)

### Sr2Cu2LuBi2O8
Space group C2/m (No. 12), 30 atoms in the conventional cell
Cell: a = 29.902 Å, b = 3.784 Å, c = 3.780 Å, β = 94.68 °
Sr ×4 at 0.1130 0.0000 0.5712; neighbours 9 O at 2.57–2.77 Å
Lu ×2 at 0.0000 0.0000 0.5000; neighbours 8 O at 2.36 Å
Cu ×4 at 0.4483 0.0000 0.9672; neighbours 5 O at 1.89–2.44 Å
Bi ×4 at 0.2968 0.0000 0.8083; neighbours 3 O at 2.09–2.24 Å
O ×4 at 0.0473 0.0000 0.0307; neighbours 2 Cu at 1.90 Å, 2 Lu at 2.36 Å, 2 Sr at 2.72 Å
O ×4 at 0.0474 0.5000 0.5301; neighbours 2 Cu at 1.89 Å, 2 Lu at 2.36 Å, 2 Sr at 2.72 Å
O ×4 at 0.1977 0.0000 0.5040; neighbours 2 Bi at 2.24 Å, 1 Sr at 2.57 Å
O ×4 at 0.3665 0.0000 0.9251; neighbours 1 Bi at 2.09 Å, 1 Cu at 2.44 Å, 4 Sr at 2.72–2.77 Å
Volume 213.2 Å³ per formula unit, formation energy -30.42 eV per formula unit

### DyPtGe
Space group Pnma (No. 62), 12 atoms in the conventional cell
Cell: a = 6.946 Å, b = 4.335 Å, c = 7.505 Å
Dy ×4 at 0.0032 0.2500 0.2046; neighbours 6 Pt at 2.97–3.20 Å, 6 Ge at 2.99–3.16 Å, 6 Dy at 3.54–4.34 Å
Ge ×4 at 0.3104 0.7500 0.0881; neighbours 4 Pt at 2.53–2.74 Å, 6 Dy at 2.99–3.16 Å
Pt ×4 at 0.2051 0.7500 0.4157; neighbours 4 Ge at 2.53–2.74 Å, 6 Dy at 2.97–3.20 Å
Volume 56.5 Å³ per formula unit, formation energy -3.63 eV per formula unit

### CsRhH24S2O20
Space group Pa-3 (No. 205), 192 atoms in the conventional cell
Cell: a = 12.266 Å
Cs ×4 at 0.0000 0.0000 0.5000; neighbours 12 O at 3.21–3.62 Å
H ×24 at 0.2128 0.6245 0.1812; neighbours 1 O at 0.97 Å
H ×24 at 0.2230 0.5036 0.2131; neighbours 1 O at 0.98 Å
H ×24 at 0.5720 0.6963 0.0267; neighbours 1 O at 0.99 Å
H ×24 at 0.4420 0.7070 0.0220; neighbours 1 O at 1.00 Å
Rh ×4 at 0.5000 0.5000 0.0000; neighbours 6 O at 2.01 Å
S ×8 at 0.1809 0.8191 0.3191; neighbours 4 O at 1.47 Å
O ×8 at 0.2504 0.7496 0.2496; neighbours 1 S at 1.48 Å
O ×24 at 0.0704 0.8256 0.2724; neighbours 1 S at 1.47 Å, 1 Cs at 3.62 Å
O ×24 at 0.2079 0.5513 0.1511; neighbours 2 H at 0.97 Å, 1 Cs at 3.21 Å
O ×24 at 0.5056 0.6634 0.9951; neighbours 2 H at 0.99 Å, 1 Rh at 2.01 Å
Volume 461.4 Å³ per formula unit, formation energy -59.92 eV per formula unit
Same arrangement of atoms: RbVH24S2O20, KVH24S2O20, CsFeH24Se2O20, CsCrH24Se2O20

---

## Crystal structures (±0.03 eV per atom)

SiO2
Space group P6/mmm (No. 191), 144 atoms in the conventional cell
Cell: a = 22.337 Å, c = 10.028 Å
Si ×24 at 0.6672 0.1934 0.3466
Si ×24 at 0.3900 0.4665 0.1486
O ×12 at 0.6022 0.2044 0.3218
O ×12 at 0.5949 0.0000 0.8122
O ×24 at 0.1323 0.6620 0.7463
O ×12 at 0.5384 0.0767 0.8487
O ×12 at 0.8268 0.4957 0.5000
O ×12 at 0.5461 0.6419 0.0000
O ×12 at 0.2637 0.5274 0.6904
Volume 90.3 Å³ per formula unit, formation energy -9.40 eV per formula unit

---

LiHfCPO7
Space group P2_1 (No. 4), 22 atoms in the conventional cell
Cell: a = 5.584 Å, b = 6.574 Å, c = 9.741 Å, β = 90.28 °
Li ×2 at 0.7522 0.3703 0.9072
Hf ×2 at 0.2581 0.2905 0.6542
P ×2 at 0.2434 0.7893 0.5648
C ×2 at 0.2479 0.2216 0.9147
O ×2 at 0.7571 0.6386 0.9729
O ×2 at 0.4458 0.2673 0.8474
O ×2 at 0.0556 0.2693 0.8418
O ×2 at 0.2548 0.9778 0.6535
O ×2 at 0.2546 0.6007 0.6548
O ×2 at 0.5485 0.2885 0.5368
O ×2 at 0.0121 0.7884 0.4800
Volume 178.8 Å³ per formula unit, formation energy -28.74 eV per formula unit

---

MgMo2O5
Space group Cmcm (No. 63), 32 atoms in the conventional cell
Cell: a = 3.755 Å, b = 10.427 Å, c = 11.121 Å
Mg ×4 at 0.5000 0.3706 0.7500
Mo ×8 at 0.0000 0.1816 0.5978
O ×4 at 0.5000 0.2017 0.2500
O ×8 at 0.0000 0.2386 0.0793
O ×8 at 0.0000 0.0210 0.6276
Volume 108.9 Å³ per formula unit, formation energy -15.42 eV per formula unit

---

LiMg14SiO16
Space group P4mm (No. 99), 32 atoms in the conventional cell
Cell: a = 8.304 Å, c = 4.253 Å
Li ×1 at 0.5000 0.5000 0.0027
Mg ×2 at 0.5000 0.0000 0.0030
Mg ×4 at 0.5000 0.7436 0.5027
Mg ×4 at 0.0000 0.7484 0.5030
Mg ×4 at 0.7435 0.7435 0.0022
Si ×1 at 0.0000 0.0000 0.0147
O ×4 at 0.7602 0.5000 0.0028
O ×4 at 0.7657 0.0000 0.0019
O ×4 at 0.7525 0.7525 0.5030
O ×1 at 0.5000 0.5000 0.5028
O ×2 at 0.5000 0.0000 0.5034
O ×1 at 0.0000 0.0000 0.4046
Volume 293.2 Å³ per formula unit, formation energy -94.66 eV per formula unit
Same arrangement of atoms: NaMg14SiO16, KMg14SbO16

---

CoV3Sb2P6O24
Space group R3 (No. 146), 108 atoms in the conventional cell
Cell: a = 8.361 Å, c = 22.617 Å
V ×3 at 0.6667 0.3333 0.6797
V ×3 at 0.3333 0.6667 0.8136
V ×3 at 0.6667 0.3333 0.9815
Co ×3 at 0.0000 0.0000 0.8421
Sb ×3 at 0.0000 0.0000 0.9750
Sb ×3 at 0.6667 0.3333 0.8103
P ×9 at 0.7131 0.7098 0.7521
P ×9 at 0.0402 0.6629 0.9180
O ×9 at 0.9915 0.1939 0.6945
O ×9 at 0.5414 0.7245 0.7598
O ×9 at 0.8377 0.7590 0.8053
O ×9 at 0.6410 0.4910 0.7454
O ×9 at 0.1179 0.6253 0.8635
O ×9 at 0.0668 0.8645 0.9150
O ×9 at 0.8381 0.5274 0.9254
O ×9 at 0.5276 0.8557 0.9753
Volume 456.5 Å³ per formula unit, formation energy -82.73 eV per formula unit

---

Li3Fe8B8O24
Space group P1 (No. 1), 43 atoms in the conventional cell
Cell: a = 5.140 Å, b = 8.950 Å, c = 11.171 Å, α = 113.25 °, β = 102.89 °, γ = 90.63 °
Li ×1 at 0.9590 0.6385 0.6061
Li ×1 at 0.5219 0.8461 0.3482
Li ×1 at 0.2289 0.5886 0.8394
Fe ×1 at 0.9796 0.9895 0.6268
Fe ×1 at 0.7324 0.0536 0.1107
Fe ×1 at 0.5082 0.5144 0.3695
Fe ×1 at 0.7685 0.4300 0.8767
Fe ×1 at 0.2517 0.5591 0.1231
Fe ×1 at 0.4623 0.4499 0.6174
Fe ×1 at 0.0336 0.0319 0.3673
Fe ×1 at 0.2430 0.9409 0.8706
B ×1 at 0.9613 0.3131 0.6246
B ×1 at 0.7586 0.7347 0.1293
B ×1 at 0.5348 0.1794 0.3676
B ×1 at 0.7497 0.7532 0.8667
B ×1 at 0.4722 0.8018 0.6147
B ×1 at 0.2324 0.2276 0.1242
B ×1 at 0.0209 0.6989 0.3816
B ×1 at 0.2758 0.2722 0.8694
O ×1 at 0.9705 0.2138 0.1207
O ×1 at 0.9054 0.8864 0.1685
O ×1 at 0.8722 0.5951 0.0674
O ×1 at 0.8734 0.5820 0.3936
O ×1 at 0.9327 0.8549 0.4139
O ×1 at 0.7624 0.1586 0.3189
O ×1 at 0.7415 0.3226 0.6765
O ×1 at 0.5171 0.7306 0.1569
O ×1 at 0.3767 0.3814 0.1778
O ×1 at 0.5512 0.6450 0.5765
O ×1 at 0.6279 0.9235 0.6134
O ×1 at 0.3623 0.0914 0.0732
O ×1 at 0.6324 0.8938 0.9199
O ×1 at 0.3988 0.0512 0.3720
O ×1 at 0.4510 0.3322 0.4153
O ×1 at 0.5973 0.6048 0.8326
O ×1 at 0.5404 0.2747 0.8802
O ×1 at 0.2611 0.6754 0.3435
O ×1 at 0.2259 0.8280 0.6495
O ×1 at 0.0479 0.1605 0.5658
O ×1 at 0.0948 0.4510 0.6345
O ×1 at 0.1590 0.4191 0.9098
O ×1 at 0.1135 0.1259 0.8181
O ×1 at 0.0004 0.7541 0.8460
Volume 457.4 Å³ per formula unit, formation energy -92.81 eV per formula unit